Crystal structures (calculated, ±0.05 eV per atom)

### CoNiN
Space group P-6m2 (No. 187), 3 atoms in the conventional cell
Cell: a = 3.198 Å, c = 3.665 Å
Co ×1 at 0.6667 0.3333 0.5000; neighbours 3 N at 1.85 Å
Ni ×1 at 0.3333 0.6667 0.0000; neighbours 2 N at 1.83 Å
N ×1 at 0.3333 0.6667 0.5000; neighbours 2 Ni at 1.83 Å, 3 Co at 1.85 Å
Volume 32.5 Å³ per formula unit, formation energy 0.55 eV per formula unit

### CoNi2N2
Space group I4/mmm (No. 139), 10 atoms in the conventional cell
Cell: a = 2.830 Å, c = 11.343 Å
Co ×2 at 0.5000 0.5000 0.0000; neighbours 2 N at 1.81 Å
Ni ×4 at 0.0000 0.0000 0.1603; neighbours 5 N at 2.00–2.04 Å
N ×4 at 0.5000 0.5000 0.1596; neighbours 1 Co at 1.81 Å, 5 Ni at 2.00–2.04 Å
Volume 45.4 Å³ per formula unit, formation energy 1.70 eV per formula unit
Same arrangement of atoms: CuMn2N2, Mn2FeN2, CoFe2N2

* * *

Crystal structures (±0.05 eV/atom)

### Co2NiN2
Space group I4/mmm (No. 139), 10 atoms in the conventional cell
Cell: a = 2.787 Å, c = 11.695 Å
Co ×4 at 0.0000 0.0000 0.1792; neighbours 5 N at 1.94–1.99 Å, 4 Co at 2.57 Å
Ni ×2 at 0.5000 0.5000 0.0000; neighbours 2 N at 1.81 Å
N ×4 at 0.5000 0.5000 0.1548; neighbours 1 Ni at 1.81 Å, 5 Co at 1.94–1.99 Å
Volume 45.4 Å³ per formula unit, formation energy 0.216 eV/atom

### CoNpN6S2O12
Space group P2_12_12_1 (No. 19), 88 atoms in the conventional cell
Cell: a = 6.978 Å, b = 11.164 Å, c = 16.907 Å
Np ×4 at 0.8226 0.9335 0.4910; neighbours 6 O at 1.80–2.37 Å
Co ×4 at 0.5048 0.4010 0.3432; neighbours 3 N at 1.55–1.97 Å, 1 O at 1.88 Å
S ×4 at 0.8122 0.6203 0.5533; neighbours 4 O at 1.45–1.49 Å
S ×4 at 0.7998 0.1864 0.3511; neighbours 3 O at 1.43–1.47 Å, 1 N at 1.65 Å
N ×4 at 0.6518 0.2939 0.3793; neighbours 1 S at 1.65 Å, 1 Co at 1.69 Å
N ×4 at 0.6549 0.6196 0.2662; neighbours 2 N at 1.22–1.49 Å
N ×4 at 0.4231 0.3864 0.2584; neighbours 1 Co at 1.55 Å
N ×4 at 0.4488 0.1259 0.7893; neighbours 1 O at 1.07 Å
N ×4 at 0.6061 0.6521 0.3317; neighbours 2 N at 1.22–1.48 Å
N ×4 at 0.1924 0.9692 0.6701; neighbours 2 N at 1.48 Å, 1 Co at 1.97 Å
O ×4 at 0.8291 0.8591 0.3966; neighbours 1 Np at 1.80 Å
O ×4 at 0.8378 0.0140 0.5900; neighbours 1 Co at 1.88 Å, 1 Np at 1.90 Å
O ×4 at 0.7453 0.6948 0.0573; neighbours 1 O at 1.21 Å
O ×4 at 0.6003 0.6649 0.0239; neighbours 1 O at 1.21 Å
O ×4 at 0.6509 0.5763 0.5035; neighbours 1 S at 1.49 Å, 1 Np at 2.30 Å
O ×4 at 0.4895 0.9171 0.4866; neighbours 1 S at 1.47 Å, 1 Np at 2.33 Å
O ×4 at 0.8031 0.7523 0.5565; neighbours 1 S at 1.48 Å, 1 Np at 2.31 Å
O ×4 at 0.7987 0.5708 0.6326; neighbours 1 S at 1.45 Å
O ×4 at 0.8328 0.1208 0.4252; neighbours 1 S at 1.47 Å, 1 Np at 2.37 Å
O ×4 at 0.2152 0.3864 0.7094; neighbours 1 S at 1.43 Å
O ×4 at 0.0112 0.9564 0.2609; neighbours 1 N at 1.07 Å
O ×4 at 0.9667 0.2539 0.3265; neighbours 1 S at 1.45 Å
Volume 329.2 Å³ per formula unit, formation energy −0.517 eV/atom

### CoN2O8
Space group P-1 (No. 2), 22 atoms in the conventional cell
Cell: a = 5.095 Å, b = 5.748 Å, c = 8.774 Å, α = 88.54 °, β = 87.77 °, γ = 85.84 °
Co ×1 at 0.5000 0.5000 0.5000; neighbours 6 O at 1.71–1.92 Å
Co ×1 at 0.0000 0.0000 0.0000; neighbours 6 O at 1.65–2.06 Å
N ×2 at 0.7447 0.2645 0.2502; neighbours 3 O at 1.20–1.31 Å
N ×2 at 0.2531 0.7429 0.2559; neighbours 3 O at 1.20–1.30 Å
O ×2 at 0.7257 0.4627 0.3212; neighbours 1 N at 1.31 Å, 1 Co at 1.92 Å
O ×2 at 0.1902 0.9422 0.1987; neighbours 1 N at 1.26 Å, 1 Co at 2.04 Å
O ×2 at 0.8353 0.2861 0.1156; neighbours 1 N at 1.26 Å, 1 Co at 2.06 Å
O ×2 at 0.3153 0.7573 0.3976; neighbours 1 N at 1.30 Å, 1 Co at 1.92 Å
O ×2 at 0.6828 0.0862 0.3107; neighbours 1 N at 1.20 Å
O ×2 at 0.2554 0.5633 0.1893; neighbours 1 N at 1.20 Å
O ×2 at 0.2385 0.1658 0.9437; neighbours 1 Co at 1.65 Å
O ×2 at 0.7179 0.6903 0.5553; neighbours 1 Co at 1.71 Å
Volume 128.0 Å³ per formula unit, formation energy −0.081 eV/atom